Crystal structure (computed, ±0.03 eV/atom)

### SrCu3InSe4
Space group P-43m (No. 215), 9 atoms in the conventional cell
Cell: a = 6.168 Å
Sr ×1 at 0.0000 0.0000 0.0000
In ×1 at 0.5000 0.5000 0.5000
Cu ×3 at 0.5000 0.0000 0.5000
Se ×4 at 0.7337 0.7337 0.7337
Volume 234.7 Å³ per formula unit, formation energy -0.599 eV/atom

Crystal structures (±0.05 eV/atom)

Cu2InTaSe4
Space group P-42c (No. 112), 16 atoms in the conventional cell
Cell: a = 5.725 Å, c = 12.266 Å
Ta ×2 at 0.5000 0.5000 0.0000; neighbours 4 Se at 2.42 Å
In ×2 at 0.0000 0.5000 0.2500; neighbours 4 Se at 2.87 Å
Cu ×2 at 0.5000 0.0000 0.2500; neighbours 4 Se at 2.45 Å
Cu ×2 at 0.0000 0.0000 0.0000; neighbours 4 Se at 2.47 Å
Se ×8 at 0.7128 0.7802 0.1100; neighbours 1 Ta at 2.42 Å, 2 Cu at 2.45–2.47 Å, 1 In at 2.87 Å
Volume 201.0 Å³ per formula unit, formation energy -0.360 eV/atom

CuInTeSe
Space group I2_12_12_1 (No. 24), 16 atoms in the conventional cell
Cell: a = 5.970 Å, b = 5.989 Å, c = 11.968 Å
In ×4 at 0.0000 0.7500 0.6304; neighbours 2 Se at 2.62 Å, 2 Te at 2.75 Å
Cu ×4 at 0.5000 0.2500 0.6386; neighbours 2 Se at 2.44 Å, 2 Te at 2.58 Å
Te ×4 at 0.7500 0.5343 0.0000; neighbours 2 Cu at 2.58 Å, 2 In at 2.75 Å
Se ×4 at 0.2674 0.5000 0.7500; neighbours 2 Cu at 2.44 Å, 2 In at 2.62 Å
Volume 107.0 Å³ per formula unit, formation energy -0.467 eV/atom

ZnCu3InSe4
Space group P-43m (No. 215), 9 atoms in the conventional cell
Cell: a = 5.766 Å
Zn ×1 at 0.5000 0.5000 0.5000; neighbours 4 Se at 2.43 Å
In ×1 at 0.0000 0.0000 0.0000; neighbours 4 Se at 2.57 Å
Cu ×3 at 0.0000 0.5000 0.0000; neighbours 4 Se at 2.52 Å
Se ×4 at 0.2568 0.2568 0.2568; neighbours 1 Zn at 2.43 Å, 3 Cu at 2.52 Å, 1 In at 2.57 Å
Volume 191.7 Å³ per formula unit, formation energy -0.305 eV/atom

Zn2CuInSe4
Space group I-42m (No. 121), 16 atoms in the conventional cell
Cell: a = 5.710 Å, c = 11.438 Å
Zn ×4 at 0.0000 0.5000 0.2500; neighbours 4 Se at 2.46 Å
In ×2 at 0.0000 0.0000 0.0000; neighbours 4 Se at 2.57 Å
Cu ×2 at 0.0000 0.0000 0.5000; neighbours 4 Se at 2.42 Å
Se ×8 at 0.2617 0.7383 0.1281; neighbours 1 Cu at 2.42 Å, 2 Zn at 2.46 Å, 1 In at 2.57 Å
Volume 186.4 Å³ per formula unit, formation energy -0.754 eV/atom

SmCu9In2
Space group P4/mbm (No. 127), 24 atoms in the conventional cell
Cell: a = 8.403 Å, c = 4.958 Å
Sm ×2 at 0.5000 0.5000 0.0000; neighbours 16 Cu at 3.07–3.33 Å, 4 In at 3.33 Å
In ×4 at 0.1239 0.6239 0.0000; neighbours 12 Cu at 2.67–2.91 Å, 1 In at 2.95 Å, 2 Sm at 3.33 Å
Cu ×2 at 0.5000 0.0000 0.5000; neighbours 8 Cu at 2.44–2.53 Å, 4 In at 2.88 Å
Cu ×8 at 0.5651 0.7055 0.5000; neighbours 8 Cu at 2.53–2.73 Å, 2 In at 2.91 Å, 2 Sm at 3.07 Å
Cu ×8 at 0.6760 0.1760 0.2455; neighbours 7 Cu at 2.43–2.59 Å, 3 In at 2.67–2.83 Å, 2 Sm at 3.33 Å
Volume 175.1 Å³ per formula unit, formation energy -0.195 eV/atom

Sm2CuIn3
Space group Pmm2 (No. 25), 6 atoms in the conventional cell
Cell: a = 3.645 Å, b = 4.730 Å, c = 8.225 Å
Sm ×1 at 0.5000 0.5000 0.0113; neighbours 2 Cu at 3.18 Å, 10 In at 3.30–3.49 Å, 8 Sm at 3.65–4.87 Å
Sm ×1 at 0.5000 0.0000 0.4935; neighbours 8 In at 3.15–3.36 Å, 4 Cu at 3.28 Å, 8 Sm at 3.65–4.87 Å
In ×1 at 0.0000 0.0000 0.8362; neighbours 3 In at 2.82–2.84 Å, 6 Sm at 3.32–3.36 Å
In ×1 at 0.0000 0.0000 0.1811; neighbours 2 Cu at 2.66 Å, 1 In at 2.84 Å, 6 Sm at 3.15–3.30 Å
In ×1 at 0.0000 0.5000 0.6492; neighbours 1 Cu at 2.64 Å, 2 In at 2.82 Å, 6 Sm at 3.25–3.49 Å
Cu ×1 at 0.0000 0.5000 0.3286; neighbours 3 In at 2.64–2.66 Å, 6 Sm at 3.18–3.28 Å
Volume 141.8 Å³ per formula unit, formation energy -0.563 eV/atom